## Crystal structures (computed, machine-learned potential, ±3 kJ/mol per atom)

### Cu2Cr3TaS8
Space group P1 (No. 1), 28 atoms in the conventional cell
Cell: a = 6.138 Å, b = 7.033 Å, c = 12.253 Å, α = 75.11 °, β = 89.78 °, γ = 89.65 °
Ta ×1 at 0.8441 0.7123 0.7005; neighbours 4 S at 2.26–2.32 Å, 1 Cu at 2.84 Å
Ta ×1 at 0.6883 0.6837 0.2801; neighbours 6 S at 2.29–2.74 Å
Cr ×1 at 0.2245 0.4316 0.2487; neighbours 6 S at 2.32–2.55 Å
Cr ×1 at 0.2062 0.0357 0.0255; neighbours 6 S at 2.38–2.47 Å
Cr ×1 at 0.7109 0.7960 0.0146; neighbours 6 S at 2.33–2.45 Å
Cr ×1 at 0.3279 0.4206 0.7105; neighbours 4 S at 2.22–2.35 Å
Cr ×1 at 0.3233 0.9832 0.7253; neighbours 4 S at 2.26–2.41 Å
Cr ×1 at 0.7207 0.1932 0.2431; neighbours 6 S at 2.35–2.50 Å
Cu ×1 at 0.2286 0.9010 0.3532; neighbours 3 S at 2.19–2.26 Å
Cu ×1 at 0.9153 0.1502 0.7210; neighbours 4 S at 2.23–2.53 Å
Cu ×1 at 0.1857 0.5388 0.0051; neighbours 6 S at 2.34–2.77 Å
Cu ×1 at 0.6951 0.3567 0.8478; neighbours 4 S at 2.25–2.42 Å, 1 Ta at 2.84 Å
S ×1 at 0.0570 0.2511 0.1306; neighbours 1 Cu at 2.34 Å, 3 Cr at 2.39–2.45 Å
S ×1 at 0.8581 0.6131 0.8922; neighbours 2 Cu at 2.25–2.42 Å, 1 Ta at 2.27 Å, 1 Cr at 2.38 Å
S ×1 at 0.0326 0.7408 0.1328; neighbours 3 Cr at 2.40–2.55 Å, 1 Cu at 2.54 Å, 1 Ta at 2.74 Å
S ×1 at 0.8904 0.0747 0.9099; neighbours 2 Cu at 2.24–2.27 Å, 2 Cr at 2.33–2.38 Å
S ×1 at 0.1879 0.2492 0.5989; neighbours 2 Cr at 2.22–2.26 Å, 1 Cu at 2.23 Å
S ×1 at 0.8624 0.8908 0.3715; neighbours 1 Cu at 2.26 Å, 1 Ta at 2.32 Å, 1 Cr at 2.45 Å
S ×1 at 0.1973 0.7414 0.6326; neighbours 1 Ta at 2.31 Å, 2 Cr at 2.35–2.41 Å
S ×1 at 0.8919 0.3831 0.3562; neighbours 2 Cr at 2.40 Å, 1 Ta at 2.42 Å
S ×1 at 0.4113 0.1637 0.3596; neighbours 1 Cu at 2.19 Å, 2 Cr at 2.32–2.35 Å
S ×1 at 0.6621 0.9978 0.6293; neighbours 1 Ta at 2.26 Å, 1 Cu at 2.34 Å, 1 Cr at 2.37 Å
S ×1 at 0.3727 0.6014 0.3802; neighbours 1 Cu at 2.23 Å, 1 Ta at 2.29 Å, 1 Cr at 2.42 Å
S ×1 at 0.6855 0.4545 0.6435; neighbours 1 Ta at 2.32 Å, 1 Cr at 2.33 Å, 2 Cu at 2.42–2.53 Å
S ×1 at 0.3723 0.8307 0.9184; neighbours 3 Cr at 2.35–2.41 Å, 1 Cu at 2.36 Å
S ×1 at 0.5507 0.9798 0.1329; neighbours 3 Cr at 2.38–2.50 Å, 1 Ta at 2.52 Å
S ×1 at 0.3396 0.3306 0.8990; neighbours 2 Cr at 2.23–2.39 Å, 2 Cu at 2.26–2.38 Å
S ×1 at 0.5578 0.4944 0.1370; neighbours 3 Cr at 2.40–2.45 Å, 1 Ta at 2.59 Å, 1 Cu at 2.77 Å
Volume 255.6 Å³ per formula unit, formation energy -912 kJ/mol

### Cu2Cr3TaS8
Space group P-1 (No. 2), 28 atoms in the conventional cell
Cell: a = 6.250 Å, b = 7.107 Å, c = 12.045 Å, α = 97.28 °, β = 93.11 °, γ = 90.28 °
Ta ×2 at 0.8506 0.2913 0.6927; neighbours 5 S at 2.27–3.41 Å
Cr ×2 at 0.7537 0.1206 0.9986; neighbours 6 S at 2.38–2.44 Å
Cr ×2 at 0.6613 0.4245 0.2913; neighbours 4 S at 2.24–2.35 Å
Cr ×2 at 0.6702 0.9885 0.2912; neighbours 4 S at 2.26–2.36 Å
Cu ×2 at 0.9173 0.8051 0.7120; neighbours 4 S at 2.24–2.39 Å
Cu ×2 at 0.7385 0.6297 0.9953; neighbours 6 S at 2.34–2.67 Å
S ×2 at 0.8909 0.3458 0.8822; neighbours 1 Ta at 2.27 Å, 1 Cr at 2.44 Å, 2 Cu at 2.51–2.67 Å
S ×2 at 0.9084 0.8493 0.8991; neighbours 2 Cu at 2.24–2.34 Å, 2 Cr at 2.38 Å
S ×2 at 0.8195 0.2341 0.4071; neighbours 1 Cu at 2.24 Å, 2 Cr at 2.26 Å, 1 Ta at 3.41 Å
S ×2 at 0.8037 0.7216 0.3703; neighbours 1 Ta at 2.33 Å, 2 Cr at 2.35 Å
S ×2 at 0.6689 0.0141 0.6354; neighbours 1 Ta at 2.28 Å, 1 Cr at 2.34 Å, 1 Cu at 2.38 Å
S ×2 at 0.6775 0.5514 0.6388; neighbours 1 Ta at 2.29 Å, 1 Cr at 2.32 Å, 1 Cu at 2.39 Å
S ×2 at 0.5903 0.9044 0.1046; neighbours 3 Cr at 2.28–2.42 Å, 1 Cu at 2.43 Å
S ×2 at 0.6143 0.4017 0.1042; neighbours 2 Cr at 2.24–2.42 Å, 2 Cu at 2.36–2.45 Å
Volume 264.9 Å³ per formula unit, formation energy -789 kJ/mol

### Cu2Cr3TaS8
Space group P2_1/m (No. 11), 28 atoms in the conventional cell
Cell: a = 5.733 Å, b = 6.974 Å, c = 11.917 Å, β = 90.92 °
Ta ×2 at 0.0264 0.7500 0.7463; neighbours 6 S at 2.38–2.54 Å, 1 Cu at 2.80 Å
Cr ×2 at 0.4801 0.7500 0.2433; neighbours 6 S at 2.36–2.48 Å
Cr ×2 at 0.5000 0.0000 0.5000; neighbours 6 S at 2.34–2.44 Å
Cr ×2 at 0.0000 0.5000 0.0000; neighbours 6 S at 2.35–2.45 Å
Cu ×2 at 0.6001 0.2500 0.0990; neighbours 4 S at 2.21–2.31 Å, 1 Ta at 2.80 Å
Cu ×2 at 0.9166 0.2500 0.5946; neighbours 4 S at 2.20–2.32 Å
S ×2 at 0.7003 0.7500 0.4124; neighbours 1 Cu at 2.20 Å, 3 Cr at 2.34–2.36 Å
S ×2 at 0.7857 0.7500 0.9147; neighbours 1 Cu at 2.21 Å, 2 Cr at 2.35 Å, 1 Ta at 2.45 Å
S ×4 at 0.7343 0.5073 0.6692; neighbours 1 Cu at 2.27 Å, 2 Cr at 2.40–2.42 Å, 1 Ta at 2.54 Å
S ×4 at 0.7638 0.9846 0.1694; neighbours 1 Cu at 2.23 Å, 1 Ta at 2.42 Å, 2 Cr at 2.45–2.48 Å
S ×2 at 0.7408 0.2500 0.4175; neighbours 1 Cu at 2.32 Å, 1 Ta at 2.38 Å, 2 Cr at 2.44 Å
S ×2 at 0.7576 0.2500 0.9216; neighbours 1 Cu at 2.31 Å, 3 Cr at 2.37–2.41 Å
Volume 238.2 Å³ per formula unit, formation energy -1103 kJ/mol